Crystal structure (computed, machine-learned potential, ±3 kJ/mol per atom)

### MgHo4Ti2O10
Space group Pm (No. 6), 17 atoms in the conventional cell
Cell: a = 4.126 Å, b = 10.424 Å, c = 5.811 Å, β = 109.09 °
Ho ×2 at 0.8581 0.8234 0.7275; neighbours 6 O at 2.19–2.37 Å
Ho ×2 at 0.1652 0.6846 0.2906; neighbours 6 O at 2.19–2.48 Å
Mg ×1 at 0.5219 0.5000 0.9398; neighbours 3 O at 2.02–2.06 Å
Ti ×1 at 0.7992 0.5000 0.5893; neighbours 6 O at 2.00–2.19 Å
Ti ×1 at 0.1428 0.0000 0.3582; neighbours 6 O at 1.88–2.38 Å
O ×2 at 0.8882 0.3734 0.9057; neighbours 1 Mg at 2.06 Å, 1 Ti at 2.19 Å, 2 Ho at 2.24–2.28 Å
O ×2 at 0.3002 0.8475 0.5940; neighbours 1 Ti at 2.06 Å, 3 Ho at 2.19–2.38 Å
O ×1 at 0.7505 0.0000 0.4554; neighbours 2 Ti at 1.88–2.38 Å, 2 Ho at 2.37 Å
O ×1 at 0.2876 0.5000 0.5752; neighbours 1 Mg at 2.02 Å, 2 Ti at 2.04–2.09 Å, 2 Ho at 2.48 Å
O ×2 at 0.7327 0.6727 0.4297; neighbours 1 Ti at 2.00 Å, 3 Ho at 2.19–2.27 Å
O ×2 at 0.0671 0.1265 0.1145; neighbours 1 Ti at 1.88 Å, 2 Ho at 2.19 Å
Volume 236.2 Å³ per formula unit, formation energy -5554 kJ/mol

Crystal structures (±0.03 eV per atom)

### MgHo2TiO6
Space group P2_1/c (No. 14), 20 atoms in the conventional cell
Cell: a = 5.262 Å, b = 5.569 Å, c = 9.209 Å, β = 124.51 °
Ho ×4 at 0.7298 0.0673 0.7482; neighbours 9 O at 2.22–3.19 Å
Mg ×2 at 0.5000 0.5000 0.5000; neighbours 6 O at 2.05–2.07 Å
Ti ×2 at 0.0000 0.5000 0.0000; neighbours 6 O at 1.94–1.97 Å
O ×4 at 0.8694 0.4574 0.7565; neighbours 1 Ti at 1.95 Å, 1 Mg at 2.05 Å, 3 Ho at 2.22–3.19 Å
O ×4 at 0.7538 0.7961 0.9386; neighbours 1 Ti at 1.97 Å, 1 Mg at 2.06 Å, 3 Ho at 2.26–2.72 Å
O ×4 at 0.6446 0.3118 0.9447; neighbours 1 Ti at 1.94 Å, 1 Mg at 2.07 Å, 3 Ho at 2.26–2.65 Å
Volume 111.2 Å³ per formula unit, formation energy -36.36 eV per formula unit

---

### MgHo4Ti2O10
Space group P-1 (No. 2), 17 atoms in the conventional cell
Cell: a = 4.000 Å, b = 5.799 Å, c = 11.374 Å, α = 101.72 °, β = 93.04 °, γ = 107.83 °
Ho ×2 at 0.8357 0.6559 0.1198; neighbours 6 O at 2.19–3.12 Å
Ho ×2 at 0.8364 0.7012 0.4422; neighbours 6 O at 2.16–2.36 Å
Mg ×1 at 0.5000 0.0000 0.0000; neighbours 4 O at 1.98–2.17 Å
Ti ×2 at 0.8384 0.7255 0.7347; neighbours 5 O at 1.84–2.38 Å
O ×2 at 0.0004 0.9675 0.6299; neighbours 1 Ti at 2.00 Å, 3 Ho at 2.17–3.12 Å
O ×2 at 0.0190 0.9403 0.8836; neighbours 1 Ti at 1.84 Å, 1 Mg at 2.17 Å, 1 Ho at 2.24 Å
O ×2 at 0.3329 0.6708 0.0413; neighbours 1 Mg at 1.98 Å, 3 Ho at 2.19–2.25 Å
O ×2 at 0.2633 0.5462 0.4207; neighbours 1 Ti at 2.04 Å, 3 Ho at 2.16–2.30 Å
O ×2 at 0.6650 0.4171 0.2516; neighbours 2 Ti at 1.96–2.38 Å, 2 Ho at 2.24–2.36 Å
Volume 244.1 Å³ per formula unit, formation energy -57.37 eV per formula unit

---

### MgHo4Ti2O10
Space group P-1 (No. 2), 17 atoms in the conventional cell
Cell: a = 5.335 Å, b = 6.214 Å, c = 7.197 Å, α = 69.11 °, β = 77.28 °, γ = 70.23 °
Ho ×2 at 0.4845 0.9500 0.2633; neighbours 8 O at 2.19–3.12 Å
Ho ×2 at 0.3777 0.5651 0.7696; neighbours 7 O at 2.24–2.69 Å
Mg ×1 at 0.0000 0.0000 0.5000; neighbours 6 O at 1.94–2.38 Å
Ti ×1 at 0.0000 0.5000 0.5000; neighbours 6 O at 2.05–2.12 Å
Ti ×1 at 0.0000 0.0000 0.0000; neighbours 6 O at 1.92–2.27 Å
O ×2 at 0.3170 0.2201 0.4225; neighbours 1 Ti at 2.12 Å, 3 Ho at 2.20–2.44 Å, 1 Mg at 2.38 Å
O ×2 at 0.0139 0.8755 0.7876; neighbours 1 Ti at 1.92 Å, 1 Mg at 1.94 Å, 3 Ho at 2.24–3.12 Å
O ×2 at 0.2672 0.6921 0.4573; neighbours 1 Mg at 2.04 Å, 1 Ti at 2.06 Å, 3 Ho at 2.19–2.69 Å
O ×2 at 0.8712 0.6795 0.2225; neighbours 2 Ti at 2.05–2.27 Å, 2 Ho at 2.22–2.31 Å
O ×2 at 0.4068 0.7773 0.0162; neighbours 1 Ti at 2.15 Å, 4 Ho at 2.23–2.62 Å
Volume 208.4 Å³ per formula unit, formation energy -58.03 eV per formula unit

---

### MgHo2V2O8
Space group C2 (No. 5), 26 atoms in the conventional cell
Cell: a = 6.379 Å, b = 10.117 Å, c = 6.129 Å, β = 121.23 °
Ho ×2 at 0.0000 0.1526 0.5000; neighbours 8 O at 2.23–2.53 Å
Ho ×2 at 0.0000 0.8690 0.0000; neighbours 8 O at 2.30–2.54 Å
Mg ×2 at 0.0000 0.8583 0.5000; neighbours 4 O at 1.93–1.95 Å
V ×2 at 0.0000 0.3816 0.0000; neighbours 4 O at 1.77–1.80 Å
V ×2 at 0.0000 0.5940 0.5000; neighbours 4 O at 1.73–1.89 Å
O ×4 at 0.2816 0.4664 0.2119; neighbours 1 V at 1.80 Å, 1 Mg at 1.93 Å, 2 Ho at 2.46–2.54 Å
O ×4 at 0.2856 0.5216 0.6805; neighbours 1 V at 1.73 Å, 2 Ho at 2.30–2.53 Å
O ×4 at 0.0865 0.7219 0.3360; neighbours 1 V at 1.89 Å, 1 Mg at 1.95 Å, 2 Ho at 2.36–2.39 Å
O ×4 at 0.0954 0.2949 0.8154; neighbours 1 V at 1.77 Å, 2 Ho at 2.23–2.34 Å
Volume 169.1 Å³ per formula unit, formation energy -39.75 eV per formula unit

---

### MgHo2V2O7
Space group Cm (No. 8), 24 atoms in the conventional cell
Cell: a = 6.568 Å, b = 9.655 Å, c = 5.404 Å, β = 97.56 °
Ho ×4 at 0.5073 0.8204 0.5047; neighbours 6 O at 2.21–2.29 Å
Mg ×2 at 0.0537 0.0000 0.4112; neighbours 5 O at 1.99–2.18 Å
V ×2 at 0.2576 0.0000 0.9084; neighbours 5 O at 1.82–2.24 Å
V ×2 at 0.7240 0.0000 0.1029; neighbours 5 O at 1.91–2.12 Å
O ×4 at 0.2003 0.8589 0.6415; neighbours 1 V at 1.98 Å, 1 Mg at 2.00 Å, 2 Ho at 2.21–2.27 Å
O ×2 at 0.4331 0.0000 0.2307; neighbours 2 V at 1.96–2.12 Å, 2 Ho at 2.29 Å
O ×2 at 0.5671 0.0000 0.7771; neighbours 2 V at 1.92–2.24 Å, 2 Ho at 2.28 Å
O ×2 at 0.0169 0.0000 0.0399; neighbours 2 V at 1.82–2.00 Å, 1 Mg at 1.99 Å
O ×4 at 0.8027 0.8525 0.3311; neighbours 1 V at 1.91 Å, 1 Mg at 2.18 Å, 2 Ho at 2.27–2.28 Å
Volume 169.9 Å³ per formula unit, formation energy -36.29 eV per formula unit

---

### MgHo2V2O7
Space group C2 (No. 5), 24 atoms in the conventional cell
Cell: a = 6.344 Å, b = 9.783 Å, c = 5.378 Å, β = 102.59 °
Ho ×2 at 0.5000 0.8331 0.5000; neighbours 6 O at 2.21–2.24 Å
Ho ×2 at 0.5000 0.1873 0.5000; neighbours 6 O at 2.25–2.42 Å
Mg ×2 at 0.5000 0.7078 0.0000; neighbours 5 O at 1.94–2.21 Å
V ×4 at 0.2626 0.9998 0.8881; neighbours 5 O at 1.89–2.13 Å
O ×4 at 0.2626 0.8114 0.7515; neighbours 1 V at 1.98 Å, 1 Mg at 2.05 Å, 2 Ho at 2.24 Å
O ×4 at 0.2126 0.1796 0.7295; neighbours 1 V at 1.95 Å, 1 Mg at 2.21 Å, 2 Ho at 2.21–2.42 Å
O ×4 at 0.4383 0.0100 0.2282; neighbours 2 V at 1.93–2.13 Å, 2 Ho at 2.24 Å
O ×2 at 0.5000 0.5098 0.0000; neighbours 2 V at 1.89 Å, 1 Mg at 1.94 Å
Volume 162.9 Å³ per formula unit, formation energy -36.12 eV per formula unit